# Numbers of N neighbours of Li, 1099 sites with N alone (calculated, from a machine-learned potential)

4: share 64%. 3: share 21%. 2: share 8%. 6: share 4%. other: share 3%.

* * *

# Li6JN4 in P4_2/nmc (No. 137): J = Fe, Ru and Os (±0.05 eV per atom)

| compound | a (Å) | c (Å) | volume per formula unit (Å³) | J–N distance (Å) | energy of formation (eV per formula unit) |
| --- | --- | --- | --- | --- | --- |
| Li6FeN4 | 6.415 | 4.842 | 99.6 | 1.77 | -4.25 |
| Li6RuN4 | 6.594 | 4.863 | 105.7 | 1.87 | -3.80 |
| Li6OsN4 | 6.688 | 4.746 | 106.1 | 1.87 | -4.20 |

* * *

# Reactions of solids, 0 K

5 Li3N + Ge3N4 ⟶ 3 Li5GeN3   -138 ± 20 kcal/mol
FeS + 2 Er2S3 ⟶ Er4FeS7   5 ± 6 kcal/mol

* * *

# Li6N4T in P4_2/nmc (No. 137): T = S, Se and Te (±3 kJ/mol per atom)

compound  a (Å)  c (Å)  T–N distance (Å)  formation energy from the elements (kJ/mol)
Li6N4S    6.223  4.806  1.60              -596
Li6N4Se   6.457  4.833  1.77              -419
Li6N4Te   6.723  4.877  1.94              -418